## Isostructural X2RhSi3, X = Tb, Dy, Ho and Er, P6_3/mmc (No. 194) (calculated, ±0.05 eV per atom)

compound  a (Å)  c (Å)  volume per formula unit (Å³)  X–Rh distance (Å)  energy of formation (eV per formula unit)
Tb2RhSi3  8.129  7.881  112.8                         3.01               -5.77
Dy2RhSi3  8.120  7.823  111.7                         3.00               -5.77
Ho2RhSi3  8.106  7.769  110.5                         2.99               -5.78
Er2RhSi3  8.091  7.720  109.4                         2.98               -5.76